Mg14CrW polymorphs (calculated, ±10 kJ/mol)

a) Pm, 336.1 Å³ per formula unit, relative energy 0.0 kJ/mol
   Mg: 8 to 12 Mg at 2.93–3.32 Å, 0 to 2 Cr at 2.87–3.29 Å, 0 to 2 W at 2.88–3.24 Å
   Cr: 2 W at 2.54–3.67 Å, 10 Mg at 2.87–3.29 Å
   W: 2 Cr at 2.54–3.67 Å, 10 Mg at 2.88–3.24 Å

b) P-6m2, 334.3 Å³ per formula unit, relative energy 13.8 kJ/mol
   Mg: 10 to 12 Mg at 2.97–3.25 Å, 0 to 2 Cr at 3.08–3.11 Å, 0 to 2 W at 2.97–3.11 Å
   Cr: 12 Mg at 3.08–3.11 Å
   W: 12 Mg at 2.97–3.11 Å


Crystal structure (±3 kJ/mol per atom)

Li2Cr3WO8
Space group P6_3mc (No. 186), 28 atoms in the conventional cell
Cell: a = 5.815 Å, c = 9.450 Å
Li ×2 at 0.6667 0.3333 0.4022
Li ×2 at 0.0000 0.0000 0.4922
Cr ×6 at 0.8300 0.6601 0.7138
W ×2 at 0.6667 0.3333 0.9879
O ×6 at 0.8317 0.6634 0.0952
O ×6 at 0.5194 0.4806 0.8426
O ×2 at 0.6667 0.3333 0.6056
O ×2 at 0.0000 0.0000 0.8080
Volume 138.3 Å³ per formula unit, formation energy -3110 kJ/mol
Same arrangement of atoms: Li2Co3NiO8, Li2Fe3TeO8, Li2Cr3TeO8, Li2Co3NbO8